Relaxed crystal structures (computed, ±1.2 kcal/mol per atom)

### CsH3O2
Space group Cc (No. 9), 24 atoms in the conventional cell
Cell: a = 6.364 Å, b = 6.236 Å, c = 8.290 Å, β = 110.63 °
Cs ×4 at 0.3381 0.3645 0.4859; neighbours 12 O at 2.96–3.87 Å
H ×4 at 0.6899 0.3093 0.2763; neighbours 1 O at 0.97 Å
H ×4 at 0.3690 0.9449 0.7164; neighbours 1 O at 1.01 Å
H ×4 at 0.3697 0.8448 0.5328; neighbours 1 O at 1.01 Å
O ×4 at 0.3416 0.8610 0.3328; neighbours 1 H at 0.97 Å, 6 Cs at 2.96–3.87 Å
O ×4 at 0.3898 0.1897 0.1560; neighbours 2 H at 1.01 Å, 6 Cs at 3.07–3.77 Å
Volume 77.0 Å³ per formula unit, formation energy -189 kcal/mol

### LuP2O2
Space group C2 (No. 5), 40 atoms in the conventional cell
Cell: a = 14.608 Å, b = 5.860 Å, c = 8.832 Å, β = 118.35 °
Lu ×2 at 0.0000 0.1586 0.0000; neighbours 4 O at 2.10–2.41 Å, 2 P at 2.72 Å
Lu ×2 at 0.0000 0.9539 0.5000; neighbours 2 O at 2.18 Å, 4 P at 2.69–2.76 Å
Lu ×4 at 0.7583 0.9696 0.1229; neighbours 5 O at 2.16–2.32 Å
P ×4 at 0.8297 0.6252 0.4963; neighbours 1 O at 1.70 Å, 1 P at 2.22 Å
P ×4 at 0.8919 0.6782 0.7765; neighbours 1 O at 1.57 Å, 2 P at 2.20–2.22 Å
P ×4 at 0.0328 0.2949 0.7357; neighbours 1 O at 1.76 Å, 1 P at 2.15 Å, 2 Lu at 2.72–2.76 Å
P ×4 at 0.0359 0.6609 0.7563; neighbours 1 O at 1.66 Å, 2 P at 2.15–2.20 Å, 1 Lu at 2.69 Å
O ×4 at 0.8357 0.8723 0.4007; neighbours 1 P at 1.70 Å, 2 Lu at 2.18–2.23 Å
O ×4 at 0.8861 0.9260 0.8399; neighbours 1 P at 1.57 Å, 1 Lu at 2.10 Å
O ×4 at 0.6403 0.7241 0.9339; neighbours 1 P at 1.76 Å, 3 Lu at 2.26–2.41 Å
O ×4 at 0.6565 0.1928 0.9147; neighbours 1 P at 1.66 Å, 2 Lu at 2.16 Å
Volume 83.2 Å³ per formula unit, formation energy -206 kcal/mol

### Li2AgF3
Space group Pnma (No. 62), 24 atoms in the conventional cell
Cell: a = 5.100 Å, b = 2.857 Å, c = 17.084 Å
Li ×4 at 0.1075 0.2500 0.3734; neighbours 5 F at 1.86–2.03 Å
Li ×4 at 0.2645 0.7500 0.5031; neighbours 6 F at 1.97–2.14 Å
Ag ×4 at 0.1143 0.7500 0.1719; neighbours 5 F at 2.22–2.53 Å
F ×4 at 0.0875 0.2500 0.5652; neighbours 5 Li at 2.00–2.14 Å, 1 Ag at 2.37 Å
F ×4 at 0.1462 0.7500 0.3013; neighbours 2 Li at 1.90 Å, 2 Ag at 2.22–2.43 Å
F ×4 at 0.0894 0.7500 0.9340; neighbours 4 Li at 1.86–2.00 Å, 2 Ag at 2.53 Å
Volume 62.2 Å³ per formula unit, formation energy -337 kcal/mol